Relaxed crystal structure (computed, ±0.05 eV per atom)

### MgGa
Space group I4_1/a (No. 88), 32 atoms in the conventional cell
Cell: a = 10.529 Å, c = 5.531 Å
Mg ×16; neighbours 6 Ga at 2.80–3.03 Å, 6 Mg at 3.14–3.45 Å
Ga ×16; neighbours 3 Ga at 2.64–2.85 Å, 6 Mg at 2.80–3.03 Å
Volume 38.3 Å³ per formula unit, formation energy -0.33 eV per formula unit


Relaxed crystal structures

Ta6Ni16Si7
Space group Fm-3m (No. 225), 116 atoms in the conventional cell
Cell: a = 11.173 Å
Ta ×24 at 0.0000 0.2981 0.0000; neighbours 8 Ni at 2.67–2.74 Å, 5 Si at 2.84–3.33 Å, 4 Ta at 3.19 Å
Si ×4 at 0.0000 0.0000 0.0000; neighbours 8 Ni at 2.26 Å, 6 Ta at 3.33 Å
Si ×24 at 0.7500 0.7500 0.0000; neighbours 8 Ni at 2.28–2.48 Å, 4 Ta at 2.84 Å
Ni ×32 at 0.3325 0.1675 0.1675; neighbours 3 Si at 2.28 Å, 6 Ni at 2.54–2.61 Å, 3 Ta at 2.67 Å
Ni ×32 at 0.8834 0.8834 0.8834; neighbours 4 Si at 2.26–2.48 Å, 6 Ni at 2.54–2.61 Å, 3 Ta at 2.74 Å
Volume 348.7 Å³ per formula unit, formation energy -17.70 eV per formula unit

Rb5B19O31
Space group C2/c (No. 15), 220 atoms in the conventional cell
Cell: a = 18.130 Å, b = 11.471 Å, c = 13.214 Å, β = 95.72 °
Rb ×8 at 0.6748 0.2631 0.1697; neighbours 10 O at 2.75–3.73 Å
Rb ×8 at 0.6653 0.9397 0.1869; neighbours 10 O at 2.80–3.65 Å
Rb ×4 at 0.5000 0.5000 0.5000; neighbours 14 O at 2.84–3.70 Å
B ×8 at 0.2587 0.9806 0.0301; neighbours 3 O at 1.35–1.40 Å
B ×8 at 0.8320 0.8768 0.0342; neighbours 3 O at 1.34–1.38 Å
B ×8 at 0.5159 0.9547 0.3809; neighbours 3 O at 1.35–1.40 Å
B ×4 at 0.5000 0.8885 0.7500; neighbours 4 O at 1.46 Å
B ×8 at 0.5166 0.8018 0.5028; neighbours 3 O at 1.35–1.38 Å
B ×8 at 0.0667 0.9740 0.7430; neighbours 3 O at 1.35–1.38 Å
B ×8 at 0.3681 0.8447 0.0740; neighbours 4 O at 1.46–1.48 Å
B ×8 at 0.1735 0.0665 0.1470; neighbours 4 O at 1.45–1.49 Å
B ×8 at 0.6509 0.6764 0.3020; neighbours 3 O at 1.34–1.40 Å
B ×8 at 0.5723 0.2523 0.3678; neighbours 3 O at 1.34–1.39 Å
O ×8 at 0.3633 0.6811 0.6191; neighbours 2 B at 1.38–1.39 Å, 2 Rb at 3.01–3.70 Å
O ×8 at 0.1450 0.1373 0.0585; neighbours 2 B at 1.34–1.47 Å, 1 Rb at 3.10 Å
O ×8 at 0.4138 0.9281 0.1360; neighbours 2 B at 1.35–1.46 Å, 1 Rb at 2.87 Å
O ×8 at 0.5243 0.0410 0.1675; neighbours 2 B at 1.35–1.46 Å, 2 Rb at 2.80–3.73 Å
O ×8 at 0.1108 0.9921 0.1724; neighbours 2 B at 1.35–1.49 Å, 2 Rb at 2.87 Å
O ×8 at 0.1972 0.8570 0.7318; neighbours 2 B at 1.37–1.45 Å, 3 Rb at 2.89–3.50 Å
O ×8 at 0.7755 0.9529 0.0505; neighbours 2 B at 1.38–1.40 Å, 1 Rb at 2.82 Å
O ×8 at 0.5850 0.3839 0.8100; neighbours 2 B at 1.38–1.40 Å, 1 Rb at 3.35 Å
O ×8 at 0.5874 0.7752 0.4902; neighbours 2 B at 1.35–1.46 Å, 2 Rb at 2.75–3.54 Å
O ×8 at 0.5192 0.2676 0.4334; neighbours 2 B at 1.37 Å, 2 Rb at 2.84–3.64 Å
O ×8 at 0.3289 0.2300 0.6405; neighbours 2 B at 1.34–1.46 Å, 2 Rb at 2.86–2.99 Å
O ×8 at 0.7652 0.9911 0.3757; neighbours 2 B at 1.36–1.46 Å, 2 Rb at 2.92–2.99 Å
O ×4 at 0.5000 0.5297 0.7500; neighbours 2 B at 1.38 Å, 2 Rb at 3.32 Å
O ×8 at 0.3129 0.0912 0.5054; neighbours 2 B at 1.35–1.48 Å, 2 Rb at 3.07–3.14 Å
O ×8 at 0.5645 0.1838 0.2856; neighbours 2 B at 1.34–1.47 Å, 2 Rb at 2.79–3.65 Å
O ×8 at 0.5219 0.8885 0.0516; neighbours 2 B at 1.38–1.40 Å, 1 Rb at 3.06 Å
Volume 683.6 Å³ per formula unit, formation energy -149.46 eV per formula unit

ZnCr2O4
Space group Fd-3m (No. 227), 56 atoms in the conventional cell, origin choice 2
Cell: a = 8.307 Å
Zn ×8 at 0.8750 0.3750 0.8750; neighbours 4 O at 1.97 Å
Cr ×16 at 0.2500 0.2500 0.0000; neighbours 6 O at 1.99 Å
O ×32 at 0.7384 0.2384 0.7384; neighbours 1 Zn at 1.97 Å, 3 Cr at 1.99 Å
Volume 71.7 Å³ per formula unit, formation energy -16.00 eV per formula unit

Li2AlVO4
Space group Pna2_1 (No. 33), 32 atoms in the conventional cell
Cell: a = 10.940 Å, b = 6.359 Å, c = 4.801 Å
Li ×4 at 0.3311 0.5008 0.7503; neighbours 4 O at 1.92–1.98 Å
Li ×4 at 0.5880 0.7497 0.7506; neighbours 4 O at 1.93–2.03 Å
Al ×4 at 0.1681 0.5033 0.2589; neighbours 4 O at 1.76 Å
V ×4 at 0.9183 0.7492 0.2464; neighbours 4 O at 1.87–1.94 Å
O ×4 at 0.8360 0.5068 0.1278; neighbours 1 Al at 1.77 Å, 1 V at 1.87 Å, 2 Li at 1.92 Å
O ×4 at 0.3234 0.5098 0.1593; neighbours 1 Al at 1.76 Å, 1 V at 1.90 Å, 2 Li at 1.96 Å
O ×4 at 0.5874 0.7667 0.1607; neighbours 1 Al at 1.77 Å, 1 V at 1.90 Å, 2 Li at 1.97 Å
O ×4 at 0.9086 0.7279 0.6491; neighbours 1 Al at 1.77 Å, 1 V at 1.94 Å, 2 Li at 1.98–2.03 Å
Volume 83.5 Å³ per formula unit, formation energy -21.51 eV per formula unit

Rb8Nb6H28O33
Space group P2_1/c (No. 14), 150 atoms in the conventional cell
Cell: a = 10.243 Å, b = 15.754 Å, c = 13.921 Å, β = 126.37 °
Rb ×4 at 0.0182 0.6425 0.8935; neighbours 10 O at 2.83–3.69 Å
Rb ×4 at 0.9698 0.8915 0.8540; neighbours 9 O at 2.84–3.63 Å
Rb ×4 at 0.4086 0.7970 0.8794; neighbours 10 O at 2.84–3.76 Å
Rb ×4 at 0.4965 0.9316 0.1666; neighbours 8 O at 2.85–3.31 Å
Nb ×4 at 0.4894 0.6066 0.1168; neighbours 6 O at 1.80–2.39 Å
Nb ×4 at 0.3074 0.5720 0.8279; neighbours 6 O at 1.82–2.31 Å
Nb ×4 at 0.7071 0.5767 0.0121; neighbours 6 O at 1.81–2.36 Å
H ×4 at 0.2005 0.8189 0.1071; neighbours 1 O at 0.98 Å
H ×4 at 0.3149 0.7569 0.1038; neighbours 1 O at 0.98 Å
H ×4 at 0.9617 0.8968 0.1057; neighbours 1 O at 0.99 Å
H ×4 at 0.8102 0.8655 0.9852; neighbours 1 O at 0.98 Å
H ×4 at 0.6989 0.7589 0.1358; neighbours 1 O at 0.98 Å
H ×4 at 0.7591 0.8426 0.1136; neighbours 1 O at 0.97 Å
H ×4 at 0.2518 0.0122 0.9217; neighbours 1 O at 0.97 Å
H ×4 at 0.2341 0.9666 0.8163; neighbours 1 O at 0.98 Å
H ×4 at 0.0836 0.7233 0.7186; neighbours 1 O at 0.98 Å
H ×4 at 0.9843 0.8051 0.6596; neighbours 1 O at 0.98 Å
H ×4 at 0.6704 0.7806 0.8244; neighbours 1 O at 0.98 Å
H ×4 at 0.8002 0.7264 0.9385; neighbours 1 O at 0.98 Å
H ×4 at 0.0520 0.9364 0.6191; neighbours 1 O at 0.97 Å
H ×4 at 0.2079 0.9695 0.6324; neighbours 1 O at 0.99 Å
O ×2 at 0.5000 0.5000 0.0000; neighbours 6 Nb at 2.31–2.39 Å
O ×4 at 0.6513 0.5246 0.2393; neighbours 2 Nb at 1.96–1.99 Å, 2 Rb at 2.92–2.96 Å
O ×4 at 0.3351 0.6477 0.9534; neighbours 2 Nb at 1.96–1.99 Å, 2 Rb at 2.83 Å
O ×4 at 0.1559 0.6321 0.6955; neighbours 1 Nb at 1.82 Å, 1 Rb at 3.48 Å
O ×4 at 0.8711 0.6325 0.0246; neighbours 1 Nb at 1.81 Å, 1 Rb at 2.98 Å
O ×4 at 0.6673 0.6484 0.1094; neighbours 2 Nb at 1.98 Å, 2 Rb at 3.01–3.56 Å
O ×4 at 0.3204 0.5242 0.0854; neighbours 2 Nb at 1.99 Å, 2 Rb at 3.14–3.22 Å
O ×4 at 0.4781 0.6869 0.2034; neighbours 1 Nb at 1.80 Å, 1 Rb at 2.94 Å
O ×4 at 0.5124 0.6244 0.8681; neighbours 2 Nb at 1.95–2.00 Å, 2 Rb at 2.85–2.96 Å
O ×4 at 0.1691 0.5002 0.8474; neighbours 2 Nb at 1.95–1.99 Å, 2 Rb at 2.84–3.00 Å
O ×4 at 0.2260 0.7968 0.0542; neighbours 2 H at 0.98 Å, 3 Rb at 2.86–3.13 Å
O ×4 at 0.8441 0.9073 0.0482; neighbours 2 H at 0.98 Å, 2 Rb at 3.53–3.63 Å
O ×4 at 0.6961 0.8211 0.1398; neighbours 2 H at 0.97 Å, 3 Rb at 2.87–3.14 Å
O ×4 at 0.2942 0.9647 0.9033; neighbours 2 H at 0.97 Å, 4 Rb at 2.99–3.27 Å
O ×4 at 0.0506 0.7758 0.7362; neighbours 2 H at 0.98 Å, 3 Rb at 2.88–3.19 Å
O ×4 at 0.7829 0.7797 0.8964; neighbours 2 H at 0.98 Å, 3 Rb at 2.91–3.71 Å
O ×4 at 0.1473 0.9725 0.6674; neighbours 2 H at 0.97–0.99 Å, 4 Rb at 3.01–3.76 Å
Volume 904.4 Å³ per formula unit, formation energy -136.20 eV per formula unit

MnOF
Space group Cm (No. 8), 48 atoms in the conventional cell
Cell: a = 9.287 Å, b = 12.131 Å, c = 4.544 Å, β = 90.14 °
Mn ×2 at 0.6380 0.5000 0.4310; neighbours 3 O at 1.84–1.96 Å, 3 F at 1.92–2.09 Å
Mn ×4 at 0.1347 0.7480 0.5209; neighbours 3 O at 1.92–1.97 Å, 3 F at 2.02–2.06 Å
Mn ×2 at 0.1087 0.5000 0.5497; neighbours 3 O at 1.89–2.04 Å, 3 F at 1.94–2.29 Å
Mn ×4 at 0.3775 0.6154 0.9993; neighbours 3 O at 1.85–1.91 Å, 3 F at 1.98–2.13 Å, 1 Mn at 2.80 Å
Mn ×4 at 0.8647 0.3638 0.9831; neighbours 3 O at 1.88–1.94 Å, 3 F at 2.01–2.17 Å
O ×2 at 0.2894 0.5000 0.8042; neighbours 3 Mn at 1.85–2.04 Å
O ×4 at 0.7882 0.2370 0.8027; neighbours 3 Mn at 1.88–1.92 Å
O ×4 at 0.0241 0.3715 0.7098; neighbours 3 Mn at 1.89–1.97 Å
O ×4 at 0.7244 0.3618 0.2911; neighbours 3 Mn at 1.91–1.96 Å
O ×2 at 0.4731 0.5000 0.2056; neighbours 3 Mn at 1.84–1.90 Å
F ×2 at 0.7752 0.5000 0.7490; neighbours 3 Mn at 1.92–2.13 Å
F ×4 at 0.0454 0.1173 0.7082; neighbours 3 Mn at 2.02–2.09 Å
F ×4 at 0.2012 0.3912 0.2993; neighbours 3 Mn at 1.94–2.13 Å
F ×4 at 0.9726 0.7657 0.2275; neighbours 3 Mn at 1.98–2.17 Å
F ×2 at 0.9444 0.5000 0.1740; neighbours 3 Mn at 2.01–2.29 Å
Volume 32.0 Å³ per formula unit, formation energy -6.97 eV per formula unit

LiNd6B3O13F2
Space group C2/c (No. 15), 100 atoms in the conventional cell
Cell: a = 11.988 Å, b = 6.896 Å, c = 15.968 Å, β = 104.59 °
Li ×4 at 0.0000 0.0778 0.7500; neighbours 6 O at 2.03–2.35 Å
Nd ×8 at 0.2196 0.9138 0.9045; neighbours 7 O at 2.34–3.17 Å, 1 F at 2.48 Å
Nd ×8 at 0.3672 0.4027 0.8895; neighbours 6 O at 2.35–2.62 Å, 2 F at 2.40–2.67 Å
Nd ×8 at 0.0491 0.4294 0.9007; neighbours 7 O at 2.34–2.89 Å, 1 F at 2.53 Å
B ×8 at 0.1797 0.2645 0.7497; neighbours 3 O at 1.36–1.39 Å
B ×4 at 0.0000 0.7146 0.7500; neighbours 3 O at 1.35–1.39 Å
O ×8 at 0.0245 0.8147 0.8278; neighbours 1 B at 1.39 Å, 1 Li at 2.18 Å, 3 Nd at 2.41–2.89 Å
O ×8 at 0.4020 0.7029 0.8222; neighbours 1 B at 1.37 Å, 1 Li at 2.03 Å, 3 Nd at 2.42–3.17 Å
O ×8 at 0.2749 0.3629 0.7418; neighbours 1 B at 1.36 Å, 2 Nd at 2.36–2.38 Å
O ×4 at 0.0000 0.5184 0.7500; neighbours 1 B at 1.35 Å, 2 Nd at 2.41 Å
O ×8 at 0.1688 0.2255 0.8327; neighbours 1 B at 1.39 Å, 1 Li at 2.35 Å, 3 Nd at 2.44–2.62 Å
O ×8 at 0.2314 0.5842 0.9401; neighbours 4 Nd at 2.34–2.40 Å
O ×8 at 0.8961 0.4199 0.4415; neighbours 4 Nd at 2.34–2.44 Å
F ×8 at 0.9331 0.9162 0.0443; neighbours 4 Nd at 2.40–2.67 Å
Volume 319.4 Å³ per formula unit, formation energy -88.85 eV per formula unit

PtCl2
Space group P-1 (No. 2), 6 atoms in the conventional cell
Cell: a = 4.457 Å, b = 4.749 Å, c = 7.133 Å, α = 108.80 °, β = 95.15 °, γ = 97.84 °
Pt ×2 at 0.7638 0.6868 0.3997; neighbours 4 Cl at 2.24–2.37 Å
Cl ×2 at 0.7416 0.8853 0.1541; neighbours 1 Pt at 2.24 Å
Cl ×2 at 0.7623 0.4669 0.6551; neighbours 3 Pt at 2.32–2.37 Å
Volume 70.1 Å³ per formula unit, formation energy -0.32 eV per formula unit